# Crystal structures of H3NCl (calculated, ±7 meV/atom)

A) P1, 60.9 Å³ per formula unit, relative energy 280 meV/atom; a = 6.534 Å, b = 8.339 Å, c = 9.645 Å, α = 72.9 °, β = 76.3 °, γ = 88.5 °
   H: 0 to 1 N at 1.01–1.04 Å, 0 to 1 Cl at 1.31 Å
   N: 1 to 4 H at 1.01–1.04 Å, 0 to 1 Cl at 1.67–1.74 Å
   Cl: 0 to 2 N at 1.67–1.74 Å, 0 to 1 H at 1.31 Å
B) Pa-3, 81.3 Å³ per formula unit, relative energy 216 meV/atom; a = 8.665 Å
   H: 1 N at 1.01 Å
   N: 3 H at 1.01 Å
   Cl: 1 Cl at 2.07 Å
C) Pa-3, 59.7 Å³ per formula unit, relative energy 0 meV/atom; a = 7.817 Å
   H: 1 N at 1.04 Å
   N: 3 H at 1.04 Å, 1 N at 1.43 Å

# Crystal structures of H3PO4 (±1.2 kcal/mol)

1) P2_1/c, 78.0 Å³ per formula unit, energy above the lowest 1.9 kcal/mol
   P: 4 O at 1.49–1.57 Å
   H: 1 O at 0.99 Å
   H: 1 O at 1.00 Å
   H: 1 O at 0.98 Å
   O: 1 H at 0.99 Å, 1 P at 1.54 Å
   O: 1 P at 1.49 Å
   O: 1 H at 1.00 Å, 1 P at 1.57 Å
   O: 1 H at 0.98 Å, 1 P at 1.55 Å

2) P2_1/c, 78.8 Å³ per formula unit, energy above the lowest 0.9 kcal/mol
   P: 4 O at 1.51–1.55 Å
   H: 1 O at 0.98 Å
   H: 1 O at 0.99 Å
   H: 1 O at 0.99 Å
   O: 1 H at 0.98 Å, 1 P at 1.55 Å
   O: 1 H at 0.99 Å, 1 P at 1.54 Å
   O: 1 P at 1.51 Å
   O: 1 H at 0.99 Å, 1 P at 1.55 Å

3) P2_1/c, 78.3 Å³ per formula unit, energy above the lowest 0.0 kcal/mol
   P: 4 O at 1.49–1.56 Å
   H: 1 O at 0.98 Å
   H: 1 O at 1.00 Å
   H: 1 O at 1.00 Å
   O: 1 H at 0.98 Å, 1 P at 1.55 Å
   O: 1 H at 1.00 Å, 1 P at 1.54 Å
   O: 1 P at 1.49 Å
   O: 1 H at 1.00 Å, 1 P at 1.56 Å

# Crystal structures of H4N2O3 (±6 kJ/mol)

a) P2_1/c, 72.2 Å³ per formula unit, relative energy 342.6 kJ/mol; a = 5.175 Å, b = 8.621 Å, c = 7.756 Å, β = 123.4 °
   H: 0 to 1 N at 1.03 Å, 0 to 1 O at 0.98–1.00 Å
   N: 0 to 2 H at 1.03 Å, 1 N at 1.45 Å, 0 to 3 O at 1.28–1.42 Å
   O: 1 N at 1.28–1.42 Å, 0 to 1 H at 0.98–1.00 Å
b) P1, 90.4 Å³ per formula unit, relative energy 0.0 kJ/mol; a = 5.883 Å, b = 7.767 Å, c = 8.433 Å, α = 77.5 °, β = 74.4 °, γ = 82.9 °
   H: 1 O at 0.96–1.00 Å
   N: 1 N at 1.12 Å, 0 to 1 O at 1.18 Å
   O: 0 to 1 N at 1.18 Å, 0 to 2 H at 0.96–1.00 Å
c) P1, 89.1 Å³ per formula unit, relative energy 244.8 kJ/mol; a = 6.374 Å, b = 6.579 Å, c = 9.336 Å, α = 75.9 °, β = 70.1 °, γ = 87.9 °
   H: 1 O at 0.97–1.02 Å
   N: 1 N at 1.15 Å, 0 to 2 O at 1.40–1.46 Å
   O: 1 to 2 H at 0.97–1.02 Å, 0 to 1 N at 1.40–1.46 Å
d) P4_2, 75.2 Å³ per formula unit, relative energy 130.5 kJ/mol; a = 7.846 Å, c = 9.772 Å
   H: 1 N at 1.02 Å
   N: 0 to 4 H at 1.02 Å, 0 to 3 O at 1.23–1.26 Å
   O: 1 N at 1.23–1.26 Å

# Crystal structures of H4NBr (±0.9 kcal/mol)

A) P4/nmm, 64.8 Å³ per formula unit, energy above the lowest 0.1 kcal/mol
   H: 1 N at 1.03 Å
   N: 4 H at 1.03 Å
B) P-43m, 63.6 Å³ per formula unit, energy above the lowest 0.0 kcal/mol
   H: 1 N at 1.03 Å
   N: 4 H at 1.03 Å